# Relaxed crystal structures (computed, ±0.05 eV per atom)

### MgSn2
Space group C2/m (No. 12), 12 atoms in the conventional cell
Cell: a = 16.533 Å, b = 3.357 Å, c = 5.422 Å, β = 104.51 °
Mg ×4 at 0.5869 0.5000 0.2618; neighbours 9 Sn at 3.15–3.32 Å, 3 Mg at 3.36–3.50 Å
Sn ×4 at 0.9245 0.5000 0.2469; neighbours 6 Mg at 3.15–3.19 Å, 6 Sn at 3.21–3.38 Å
Sn ×4 at 0.7468 0.0000 0.2439; neighbours 3 Mg at 3.15–3.32 Å, 9 Sn at 3.16–3.38 Å
Volume 72.8 Å³ per formula unit, formation energy -0.13 eV per formula unit

### Ca5Pt3
Space group I4/mcm (No. 140), 32 atoms in the conventional cell
Cell: a = 11.446 Å, c = 5.878 Å
Ca ×16 at 0.0831 0.2116 0.0000; neighbours 6 Pt at 2.99–3.41 Å, 9 Ca at 3.32–3.74 Å
Ca ×4 at 0.0000 0.5000 0.7500; neighbours 4 Pt at 2.92 Å, 10 Ca at 2.94–3.74 Å
Pt ×8 at 0.1559 0.6559 0.0000; neighbours 10 Ca at 2.92–3.41 Å
Pt ×4 at 0.5000 0.5000 0.2500; neighbours 2 Pt at 2.94 Å, 8 Ca at 2.99 Å
Volume 192.5 Å³ per formula unit, formation energy -5.29 eV per formula unit
Same arrangement of atoms: Tb5Tl3, Nb5Ge3, La5Tl3, Nb5Si3

# Relaxed crystal structures (±0.07 eV/atom)

### PmNp
Space group P-6m2 (No. 187), 2 atoms in the conventional cell
Cell: a = 3.388 Å, c = 5.706 Å
Pm ×1; neighbours 6 Pm at 3.39 Å, 12 Np at 3.46–4.84 Å
Np ×1; neighbours 6 Np at 3.39 Å, 12 Pm at 3.46–4.84 Å
Volume 56.7 Å³ per formula unit, formation energy 0.296 eV/atom
Same arrangement of atoms: PmPa, YbTa, ErU, DyPa

### NaZnHP2O7
Space group P-1 (No. 2), 24 atoms in the conventional cell
Cell: a = 6.461 Å, b = 6.505 Å, c = 6.656 Å, α = 66.50 °, β = 83.89 °, γ = 87.24 °
Na ×2; neighbours 7 O at 2.34–2.93 Å
Zn ×2; neighbours 6 O at 2.03–2.27 Å
P ×2; neighbours 4 O at 1.51–1.60 Å
P ×2; neighbours 4 O at 1.50–1.58 Å
H ×2; neighbours 1 O at 1.03 Å
O ×2; neighbours 1 P at 1.51 Å, 1 Zn at 2.05 Å, 1 Na at 2.48 Å
O ×2; neighbours 1 P at 1.54 Å, 2 Zn at 2.13 Å, 1 Na at 2.64 Å
O ×2; neighbours 1 P at 1.51 Å, 2 Na at 2.38–2.41 Å
O ×2; neighbours 1 P at 1.50 Å, 1 Zn at 2.03 Å, 1 Na at 2.34 Å
O ×2; neighbours 1 H at 1.03 Å, 1 P at 1.57 Å, 1 Zn at 2.27 Å, 1 Na at 2.93 Å
O ×2; neighbours 2 P at 1.58–1.60 Å
O ×2; neighbours 1 P at 1.50 Å, 1 Zn at 2.04 Å, 1 Na at 2.56 Å
Volume 127.5 Å³ per formula unit, formation energy -2.292 eV/atom